Crystal structures (computed, ±0.03 eV per atom)

Li10Mn23O48
Space group P1 (No. 1), 81 atoms in the conventional cell
Cell: a = 5.706 Å, b = 5.770 Å, c = 28.155 Å, α = 90.76 °, β = 90.57 °, γ = 119.34 °
Li: neighbours 4 O at 1.85–2.06 Å
Mn: neighbours 4 to 6 O at 1.76–2.17 Å, 0 to 2 Mn at 2.76–2.81 Å
O: neighbours 2 to 4 Mn at 1.76–2.17 Å, 0 to 1 Li at 1.85–2.06 Å
Volume 807.8 Å³ per formula unit, formation energy -158.76 eV per formula unit

---

LiBaBO3
Space group P2_1/c (No. 14), 24 atoms in the conventional cell
Cell: a = 6.429 Å, b = 7.083 Å, c = 7.361 Å, β = 117.59 °
Ba ×4 at 0.3233 0.3603 0.1648; neighbours 9 O at 2.69–3.14 Å
Li ×4 at 0.9033 0.4294 0.3017; neighbours 5 O at 1.96–2.20 Å
B ×4 at 0.2117 0.6634 0.4175; neighbours 3 O at 1.37–1.39 Å
O ×4 at 0.6449 0.1808 0.5229; neighbours 1 B at 1.37 Å, 1 Li at 2.10 Å, 3 Ba at 2.71–2.79 Å
O ×4 at 0.9858 0.1623 0.2731; neighbours 1 B at 1.39 Å, 2 Li at 1.97–2.00 Å, 3 Ba at 2.69–3.10 Å
O ×4 at 0.7416 0.0043 0.9618; neighbours 1 B at 1.38 Å, 2 Li at 1.96–2.20 Å, 3 Ba at 2.71–3.14 Å
Volume 74.3 Å³ per formula unit, formation energy -17.67 eV per formula unit

---

Crystal structures (±0.05 eV per atom)

LaPd2Ge2
Space group I4/mmm (No. 139), 10 atoms in the conventional cell
Cell: a = 4.320 Å, c = 10.129 Å
La ×2 at 0.5000 0.5000 0.5000; neighbours 10 Ge at 3.30–3.81 Å, 8 Pd at 3.33 Å, 4 La at 4.32 Å
Ge ×4 at 0.0000 0.0000 0.6236; neighbours 1 Ge at 2.50 Å, 4 Pd at 2.51 Å, 5 La at 3.30–3.81 Å
Pd ×4 at 0.0000 0.5000 0.7500; neighbours 4 Ge at 2.51 Å, 4 Pd at 3.05 Å, 4 La at 3.33 Å
Volume 94.5 Å³ per formula unit, formation energy -4.62 eV per formula unit
Same arrangement of atoms: PrCo2P2, HoRh2Si2, NpFe2Si2, EuRh2Si2

BaSn2S5
Space group Pccn (No. 56), 32 atoms in the conventional cell
Cell: a = 6.643 Å, b = 10.564 Å, c = 11.302 Å
Ba ×4 at 0.2500 0.2500 0.8029; neighbours 10 S at 3.18–3.52 Å
Sn ×8 at 0.2464 0.5596 0.5276; neighbours 5 S at 2.42–2.58 Å
S ×8 at 0.0709 0.1360 0.5644; neighbours 2 Sn at 2.43–2.53 Å, 2 Ba at 3.18–3.41 Å
S ×8 at 0.0499 0.9706 0.8497; neighbours 2 Sn at 2.42–2.58 Å, 2 Ba at 3.28–3.52 Å
S ×4 at 0.7500 0.2500 0.8441; neighbours 2 Sn at 2.48 Å, 2 Ba at 3.35 Å
Volume 198.3 Å³ per formula unit, formation energy -8.42 eV per formula unit

Cs2RbTmCl6
Space group Fm-3m (No. 225), 40 atoms in the conventional cell
Cell: a = 11.223 Å
Cs ×8 at 0.2500 0.2500 0.2500; neighbours 12 Cl at 3.97 Å
Rb ×4 at 0.0000 0.0000 0.0000; neighbours 6 Cl at 3.03 Å
Tm ×4 at 0.0000 0.5000 0.0000; neighbours 6 Cl at 2.58 Å
Cl ×24 at 0.2298 0.0000 0.5000; neighbours 1 Tm at 2.58 Å, 1 Rb at 3.03 Å, 4 Cs at 3.97 Å
Volume 353.4 Å³ per formula unit, formation energy -24.74 eV per formula unit
Same arrangement of atoms: Ba2ScTaO6, Ba2SmBiO6, TlBa2TaO6, Cs2LiBiI6

Mg14FeNbO16
Space group P4/mmm (No. 123), 32 atoms in the conventional cell
Cell: a = 8.468 Å, c = 4.232 Å
Mg ×2 at 0.5000 0.0000 0.0000; neighbours 6 O at 2.02–2.12 Å
Mg ×4 at 0.5000 0.7509 0.5000; neighbours 6 O at 2.11–2.12 Å
Mg ×4 at 0.0000 0.7450 0.5000; neighbours 6 O at 2.07–2.16 Å
Mg ×4 at 0.7471 0.7471 0.0000; neighbours 6 O at 2.09–2.14 Å
Nb ×1 at 0.0000 0.0000 0.0000; neighbours 6 O at 2.12–2.21 Å
Fe ×1 at 0.5000 0.5000 0.0000; neighbours 6 O at 2.12–2.16 Å
O ×4 at 0.7545 0.5000 0.0000; neighbours 5 Mg at 2.08–2.12 Å, 1 Fe at 2.16 Å
O ×4 at 0.7387 0.0000 0.0000; neighbours 5 Mg at 2.02–2.14 Å, 1 Nb at 2.21 Å
O ×4 at 0.7501 0.7501 0.5000; neighbours 6 Mg at 2.12 Å
O ×1 at 0.5000 0.5000 0.5000; neighbours 2 Fe at 2.12 Å, 4 Mg at 2.12 Å
O ×2 at 0.5000 0.0000 0.5000; neighbours 6 Mg at 2.07–2.12 Å
O ×1 at 0.0000 0.0000 0.5000; neighbours 2 Nb at 2.12 Å, 4 Mg at 2.16 Å
Volume 303.5 Å³ per formula unit, formation energy -91.30 eV per formula unit
Same arrangement of atoms: NaMg14YO16, LiMg14GaO16, Mg14CoVO16, SrMg14VO16